NpSi polymorphs (calculated, machine-learned potential, ±1.3 kJ/mol)

A) Pnma, 42.2 Å³ per formula unit, relative energy 1.5 kJ/mol; a = 7.823 Å, b = 3.824 Å, c = 5.641 Å
   Np (0.179, 0.250, 0.387): 7 Si at 2.94–3.11 Å, 10 Np at 3.59–4.20 Å
   Si (0.036, 0.250, 0.874): 2 Si at 2.45 Å, 7 Np at 2.94–3.11 Å
B) Cmcm, 42.0 Å³ per formula unit, relative energy 0.0 kJ/mol; a = 4.240 Å, b = 12.492 Å, c = 6.342 Å
   Np (0.500, 0.726, 0.250): 6 Si at 2.94–2.96 Å, 11 Np at 3.47–4.24 Å
   Np (0.500, 0.554, 0.750): 8 Si at 2.93–3.08 Å, 9 Np at 3.45–4.24 Å
   Si (0.500, 0.904, 0.557): 2 Si at 2.44–2.50 Å, 7 Np at 2.93–3.08 Å

NpTe polymorphs

a) Fm-3m, 59.6 Å³ per formula unit, relative energy 0.0 kJ/mol; a = 6.199 Å
   Np (0.000, 0.500, 0.000): 6 Te at 3.10 Å, 12 Np at 4.38 Å
   Te (0.000, 0.000, 0.000): 6 Np at 3.10 Å
b) Pm-3m, 53.5 Å³ per formula unit, relative energy 4.7 kJ/mol; a = 3.769 Å
   Np (0.000, 0.000, 0.000): 8 Te at 3.26 Å, 6 Np at 3.77 Å
   Te (0.500, 0.500, 0.500): 8 Np at 3.26 Å

NpTe3 polymorphs (±7 meV/atom)

a) Cmcm, 129.1 Å³ per formula unit, energy above the lowest 439 meV/atom; a = 4.031 Å, b = 27.658 Å, c = 4.630 Å
   Np (0.500, 0.551, 0.750): 7 Te at 3.07–3.48 Å, 6 Np at 3.66–4.63 Å
   Te (0.500, 0.667, 0.750): 4 Te at 3.11 Å, 1 Np at 3.21 Å
   Te (0.500, 0.814, 0.750): 4 Te at 3.11 Å
   Te (0.500, 0.949, 0.750): 6 Np at 3.07–3.48 Å

b) P6_3/mmc, 110.5 Å³ per formula unit, energy above the lowest 330 meV/atom; a = 6.589 Å, c = 5.877 Å
   Np (0.667, 0.333, 0.250): 12 Te at 3.30–3.46 Å
   Te (0.348, 0.174, 0.750): 2 Te at 3.15 Å, 4 Np at 3.30–3.46 Å

c) Cmcm, 118.7 Å³ per formula unit, energy above the lowest 0 meV/atom; a = 4.334 Å, b = 25.266 Å, c = 4.335 Å
   Np (0.000, 0.833, 0.250): 9 Te at 3.20–3.26 Å, 4 Np at 4.33 Å
   Te (0.500, 0.571, 0.250): 4 Te at 3.06 Å, 2 Np at 3.26 Å
   Te (0.500, 0.929, 0.250): 4 Te at 3.06 Å, 2 Np at 3.26 Å
   Te (0.000, 0.704, 0.250): 5 Np at 3.20–3.24 Å

O2 polymorphs (±1.3 kJ/mol)

a) R-3m, 33.5 Å³ per formula unit, relative energy 0.0 kJ/mol; a = 3.227 Å, c = 11.155 Å
   O: 1 O at 1.21 Å

b) P2_1/c, 34.7 Å³ per formula unit, relative energy 0.4 kJ/mol; a = 3.387 Å, b = 5.301 Å, c = 4.312 Å, β = 116.3 °
   O: 1 O at 1.21 Å

c) C2/m, 33.4 Å³ per formula unit, relative energy 0.0 kJ/mol; a = 5.599 Å, b = 3.224 Å, c = 4.160 Å, β = 117.1 °
   O: 1 O at 1.21 Å

d) P1, 33.1 Å³ per formula unit, relative energy 57.8 kJ/mol; a = 4.099 Å, b = 6.050 Å, c = 6.855 Å, α = 76.9 °, β = 89.4 °, γ = 89.7 °
   O: 1 to 2 O at 1.21–1.27 Å